## Lowest-energy products of mixtures of solids, 0 K (calculated, machine-learned potential)

KI + Pr: no products of lower energy found

Dy2Se3 + 3 Sr -> 2 Dy + 3 SrSe
Formation energies (kJ/mol): Dy2Se3 -1047.3; Sr 0.0; Dy 0.0; SrSe -459.5.
ΔE = 2×(0.0) + 3×(-459.5) − 1×(-1047.3) − 3×(0.0) ≈ -331 ± 30 kJ/mol

11 HoCl3 + 11 Sm -> 6 Ho + Ho5Cl11 + 11 SmCl2
Formation energies (kJ/mol): HoCl3 -967.47; Sm 0.00; Ho 0.00; Ho5Cl11 -3727.84; SmCl2 -801.82.
ΔE = 6×(0.00) + 1×(-3727.84) + 11×(-801.82) − 11×(-967.47) − 11×(0.00) ≈ -1906 ± 80 kJ/mol

MgI2 + IrI3: no products of lower energy found


2 GaF3 + 3 Sr ⟶ 2 Ga + 3 SrF2   -1425 ± 20 kJ/mol
19 P2Se5 + 38 Cs2Se ⟶ 4 Cs2P3Se6 + 16 Cs3PSe4 + 5 Cs4P2Se9   -7496 ± 120 kJ/mol
HfTe2 + 4 Rb ⟶ Hf + 2 Rb2Te   -392 ± 30 kJ/mol
8 Sb2S3 + 19 Ir ⟶ Ir3S8 + 16 IrSbS   -1957 ± 130 kJ/mol